Polymorphs of Fe2Si (computed, from a machine-learned potential, ±1.9 kJ/mol)

A) I4/mmm, 33.9 Å³ per formula unit, energy above the lowest 29.7 kJ/mol
   Fe: 5 Si at 2.46–2.59 Å, 9 Fe at 2.46–2.96 Å
   Si: 10 Fe at 2.46–2.59 Å
B) P-3m1, 32.4 Å³ per formula unit, energy above the lowest 0.0 kJ/mol
   Fe: 5 Si at 2.37–2.44 Å, 9 Fe at 2.43–2.86 Å
   Fe: 8 Fe at 2.43 Å, 6 Si at 2.74 Å
   Fe: 8 Fe at 2.43–2.75 Å, 6 Si at 2.43 Å
   Si: 11 Fe at 2.37–2.74 Å
C) P4/mmm, 32.4 Å³ per formula unit, energy above the lowest 17.5 kJ/mol
   Fe: 4 Si at 2.37 Å, 10 Fe at 2.45–2.89 Å
   Fe: 8 Si at 2.41 Å, 6 Fe at 2.70–2.79 Å
   Fe: 12 Fe at 2.45–2.79 Å, 2 Si at 2.76 Å
   Si: 9 Fe at 2.37–2.76 Å

---

Polymorphs of Fe2SiO4 (±7 meV/atom)

A) Pnma, 75.5 Å³ per formula unit, relative energy 0 meV/atom; a = 10.416 Å, b = 6.051 Å, c = 4.793 Å
   Fe: 6 O at 2.05–2.28 Å
   Si: 4 O at 1.62–1.65 Å
   O: 1 Si at 1.62–1.65 Å, 3 Fe at 2.05–2.28 Å
B) P3m1, 69.5 Å³ per formula unit, relative energy 143 meV/atom; a = 5.739 Å, c = 14.618 Å
   Fe: 4 to 6 O at 1.94–2.22 Å
   Si: 4 to 6 O at 1.62–2.08 Å
   O: 0 to 2 Si at 1.62–2.08 Å, 2 to 4 Fe at 1.94–2.22 Å
C) Fd-3m, 68.6 Å³ per formula unit, relative energy 14 meV/atom; a = 8.186 Å
   Fe: 6 O at 2.12 Å
   Si: 4 O at 1.65 Å
   O: 1 Si at 1.65 Å, 3 Fe at 2.12 Å
D) Imma, 66.4 Å³ per formula unit, relative energy 376 meV/atom; a = 5.526 Å, b = 6.380 Å, c = 7.532 Å
   Fe: 6 O at 1.99–2.42 Å
   Si: 6 O at 1.78–1.84 Å
   O: 1 to 2 Si at 1.78–1.84 Å, 3 Fe at 1.99–2.42 Å

---

Polymorphs of Fe2Te4BrClO10 (±3 kcal/mol)

1) P2_1/c, 292.0 Å³ per formula unit, energy above the lowest 0.0 kcal/mol
   Fe: 6 O at 1.91–2.36 Å
   Te: 2 to 4 O at 1.85–2.44 Å, 0 to 1 Br at 3.07 Å, 0 to 1 Cl at 2.36 Å
   Br: 1 Te at 3.07 Å
   Cl: 1 Te at 2.36 Å
   O: 1 to 2 Te at 1.85–2.44 Å, 0 to 3 Fe at 1.91–2.36 Å
2) P2_1/c, 289.2 Å³ per formula unit, energy above the lowest 1.7 kcal/mol
   Fe: 6 O at 1.91–2.34 Å
   Te: 2 to 4 O at 1.84–2.43 Å, 0 to 1 Br at 2.53 Å
   Br: 1 Te at 2.53 Å
   O: 1 to 2 Te at 1.84–2.43 Å, 0 to 3 Fe at 1.91–2.34 Å